# Mixtures of solids and their lowest-energy products at 0 K (computed, machine-learned potential)

Sb2Te3 + PdTe2: no products of lower energy found
SbCl5 + WCl4 ⟶ SbCl3 + WCl6   -16 ± 1.8 kcal/mol
HgF2 + 4 Pd ⟶ PdF2 + Pd3Hg   -2 ± 3 kcal/mol
WSe2 + Ag2Se: no products of lower energy found
SmBr3 + Au: no products of lower energy found
TcF4 + UF6: no products of lower energy found
SiI4 + 4 Pd ⟶ 2 PdI2 + Pd2Si   -37 ± 4 kcal/mol
Sc2Se3 + SiSe2: no products of lower energy found

Sb2Te3 + 5 PdTe → 3 PdTe2 + 2 PdSbTe
Formation energies (eV): Sb2Te3 -0.579; PdTe -0.777; PdTe2 -1.103; PdSbTe -1.273.
ΔE = 3×(-1.103) + 2×(-1.273) − 1×(-0.579) − 5×(-0.777) ≈ -1.39 ± 0.5 eV

TbBr3 + Hf: no products of lower energy found

UTe3 + 6 K → U + 3 K2Te
Formation energies (eV): UTe3 -3.385; K 0.000; U 0.000; K2Te -3.557.
ΔE = 1×(0.000) + 3×(-3.557) − 1×(-3.385) − 6×(0.000) ≈ -7.29 ± 0.4 eV

CrTe3 + 2 Sc → Cr + Sc2Te3
Formation energies (eV): CrTe3 -0.922; Sc 0.000; Cr 0.000; Sc2Te3 -7.156.
ΔE = 1×(0.000) + 1×(-7.156) − 1×(-0.922) − 2×(0.000) ≈ -6.23 ± 0.2 eV

# Relaxed crystal structure (±0.03 eV per atom)

SbTe
Space group R-3m (No. 166), 6 atoms in the conventional cell
Cell: a = 4.219 Å, c = 11.611 Å
Sb ×3 at 0.0000 0.0000 0.5000; neighbours 6 Te at 3.11 Å
Te ×3 at 0.3333 0.6667 0.6667; neighbours 6 Sb at 3.11 Å
Volume 59.7 Å³ per formula unit, formation energy 0.07 eV per formula unit